Relaxed crystal structures (calculated, machine-learned potential, ±5 kJ/mol per atom)

### Ba2Zn
Space group I4/mmm (No. 139), 6 atoms in the conventional cell
Cell: a = 4.125 Å, c = 14.837 Å
Ba ×4 at 0.5000 0.5000 0.1292; neighbours 4 Zn at 3.49 Å, 9 Ba at 3.83–4.62 Å
Zn ×2 at 0.0000 0.0000 0.0000; neighbours 8 Ba at 3.49 Å
Volume 126.2 Å³ per formula unit, formation energy -38 kJ/mol

### Mg4Si7
Space group Cm (No. 8), 44 atoms in the conventional cell
Cell: a = 31.996 Å, b = 3.792 Å, c = 6.797 Å, β = 99.59 °
Mg ×2 at 0.8745 0.5000 0.2667; neighbours 8 Si at 2.78–3.09 Å, 1 Mg at 3.08 Å
Mg ×2 at 0.0724 0.5000 0.7205; neighbours 3 Si at 2.65–2.86 Å, 8 Mg at 3.03–3.24 Å
Mg ×2 at 0.1438 0.0000 0.6448; neighbours 5 Si at 2.80–3.11 Å, 5 Mg at 2.92–3.43 Å
Mg ×2 at 0.9994 0.0000 0.8512; neighbours 8 Si at 2.81–3.04 Å, 2 Mg at 3.24 Å
Mg ×2 at 0.8942 0.5000 0.8379; neighbours 5 Si at 2.67–2.80 Å, 1 Mg at 3.08 Å
Mg ×2 at 0.2254 0.0000 0.5054; neighbours 10 Si at 2.80–3.14 Å, 1 Mg at 2.92 Å
Mg ×2 at 0.1149 0.0000 0.0597; neighbours 7 Si at 2.79–2.92 Å, 4 Mg at 3.11–3.41 Å
Mg ×2 at 0.0431 0.0000 0.3779; neighbours 8 Si at 2.81–2.98 Å, 4 Mg at 3.03–3.43 Å
Si ×2 at 0.8712 0.0000 0.5648; neighbours 2 Si at 2.37 Å, 4 Mg at 2.67–2.79 Å
Si ×2 at 0.3128 0.0000 0.9273; neighbours 3 Si at 2.38–2.40 Å, 2 Mg at 2.77 Å
Si ×2 at 0.2787 0.5000 0.7590; neighbours 4 Si at 2.38–2.49 Å, 2 Mg at 2.92 Å
Si ×2 at 0.2982 0.5000 0.4189; neighbours 4 Si at 2.38–2.49 Å, 2 Mg at 3.14 Å
Si ×2 at 0.0518 0.5000 0.0818; neighbours 2 Si at 2.38–2.39 Å, 7 Mg at 2.65–2.83 Å
Si ×2 at 0.1080 0.5000 0.3623; neighbours 2 Si at 2.39 Å, 7 Mg at 2.80–2.86 Å
Si ×2 at 0.2030 0.0000 0.0569; neighbours 5 Si at 2.42–2.58 Å, 3 Mg at 2.82–3.11 Å
Si ×2 at 0.9361 0.0000 0.1025; neighbours 3 Si at 2.41 Å, 5 Mg at 2.80–3.08 Å
Si ×2 at 0.9860 0.5000 0.5429; neighbours 3 Si at 2.45–2.49 Å, 5 Mg at 2.81–2.98 Å
Si ×2 at 0.2768 0.0000 0.2105; neighbours 4 Si at 2.40–2.42 Å, 2 Mg at 2.80–3.09 Å
Si ×2 at 0.2053 0.5000 0.8128; neighbours 3 Si at 2.44–2.53 Å, 4 Mg at 2.83–2.97 Å
Si ×2 at 0.9380 0.0000 0.4583; neighbours 4 Si at 2.37–2.45 Å, 3 Mg at 2.92–3.04 Å
Si ×2 at 0.9834 0.5000 0.1745; neighbours 4 Si at 2.38–2.49 Å, 4 Mg at 2.88–3.01 Å
Si ×2 at 0.1767 0.5000 0.2636; neighbours 3 Si at 2.40–2.58 Å, 4 Mg at 2.81–2.92 Å
Volume 203.3 Å³ per formula unit, formation energy 156 kJ/mol

### EuN2
Space group I4/mmm (No. 139), 6 atoms in the conventional cell
Cell: a = 3.582 Å, c = 6.081 Å
Eu ×2 at 0.5000 0.5000 0.0000; neighbours 10 N at 2.40–2.61 Å
N ×4 at 0.0000 0.0000 0.1060; neighbours 1 N at 1.29 Å, 5 Eu at 2.40–2.61 Å
Volume 39.0 Å³ per formula unit, formation energy -152 kJ/mol

### Os3C9Se2O9
Space group P-1 (No. 2), 46 atoms in the conventional cell
Cell: a = 6.621 Å, b = 9.329 Å, c = 13.396 Å, α = 81.88 °, β = 84.03 °, γ = 71.68 °
Os ×2 at 0.4131 0.3032 0.3410; neighbours 3 C at 1.91 Å, 2 Se at 2.54 Å
Os ×2 at 0.6834 0.7648 0.8441; neighbours 3 C at 1.89–1.92 Å, 2 Se at 2.50 Å
Os ×2 at 0.2997 0.6060 0.2460; neighbours 3 C at 1.89–1.93 Å, 2 Se at 2.50–2.52 Å
C ×2 at 0.8755 0.8843 0.8150; neighbours 1 O at 1.14 Å, 1 Os at 1.92 Å
C ×2 at 0.4856 0.3047 0.7332; neighbours 1 O at 1.14 Å, 1 Os at 1.92 Å
C ×2 at 0.0981 0.7316 0.3367; neighbours 1 O at 1.14 Å, 1 Os at 1.93 Å
C ×2 at 0.2096 0.7347 0.1263; neighbours 1 O at 1.15 Å, 1 Os at 1.89 Å
C ×2 at 0.6901 0.5933 0.5420; neighbours 1 O at 1.15 Å, 1 Os at 1.91 Å
C ×2 at 0.5472 0.0659 0.1143; neighbours 1 O at 1.14 Å, 1 Os at 1.92 Å
C ×2 at 0.7742 0.6877 0.9755; neighbours 1 O at 1.14 Å, 1 Os at 1.89 Å
C ×2 at 0.3009 0.7739 0.6179; neighbours 1 O at 1.14 Å, 1 Os at 1.91 Å
C ×2 at 0.3623 0.1126 0.3859; neighbours 1 O at 1.15 Å, 1 Os at 1.92 Å
Se ×2 at 0.9332 0.5640 0.7450; neighbours 3 Os at 2.51–2.55 Å
Se ×2 at 0.4379 0.6126 0.8321; neighbours 3 Os at 2.50–2.54 Å
O ×2 at 0.8700 0.1797 0.4066; neighbours 1 C at 1.14 Å
O ×2 at 0.0215 0.1953 0.6090; neighbours 1 C at 1.14 Å
O ×2 at 0.6358 0.7541 0.2793; neighbours 1 C at 1.14 Å
O ×2 at 0.3343 0.9989 0.4167; neighbours 1 C at 1.15 Å
O ×2 at 0.8270 0.6351 0.0546; neighbours 1 C at 1.14 Å
O ×2 at 0.2450 0.4664 0.5290; neighbours 1 C at 1.15 Å
O ×2 at 0.0074 0.0465 0.2027; neighbours 1 C at 1.14 Å
O ×2 at 0.6803 0.9636 0.0888; neighbours 1 C at 1.14 Å
O ×2 at 0.1612 0.8067 0.0510; neighbours 1 C at 1.15 Å
Volume 388.0 Å³ per formula unit, formation energy -1557 kJ/mol


Relaxed crystal structures (±1.2 kcal/mol per atom)

### MgPrHg2
Space group Fm-3m (No. 225), 16 atoms in the conventional cell
Cell: a = 7.216 Å
Pr ×4; neighbours 8 Hg at 3.12 Å, 6 Mg at 3.61 Å
Mg ×4; neighbours 8 Hg at 3.12 Å, 6 Pr at 3.61 Å
Hg ×8; neighbours 4 Mg at 3.12 Å, 4 Pr at 3.12 Å
Volume 93.9 Å³ per formula unit, formation energy -55 kcal/mol

---

### Na10InNb7Si12O48
Space group P1 (No. 1), 234 atoms in the conventional cell
Cell: a = 8.930 Å, b = 15.443 Å, c = 21.933 Å, α = 89.95 °, β = 89.98 °, γ = 89.99 °
Na: neighbours 6 to 8 O at 2.31–3.03 Å
Nb: neighbours 6 O at 1.86–2.07 Å
In: neighbours 6 O at 2.07–2.20 Å
Si: neighbours 4 O at 1.59–1.66 Å
O: neighbours 1 Si at 1.59–1.66 Å, 0 to 1 Nb at 1.86–2.07 Å, 0 to 3 Na at 2.31–3.03 Å, 0 to 1 In at 2.07–2.20 Å
Volume 1008.3 Å³ per formula unit, formation energy -5120 kcal/mol

---

### Cs2HfW3O12
Space group C2 (No. 5), 36 atoms in the conventional cell
Cell: a = 12.626 Å, b = 7.444 Å, c = 7.323 Å, β = 124.43 °
Cs ×4; neighbours 18 O at 3.08–4.03 Å
Hf ×2; neighbours 6 O at 2.06–2.07 Å
W ×4; neighbours 6 O at 1.79–2.16 Å
W ×2; neighbours 6 O at 1.79–2.14 Å
O ×4; neighbours 2 W at 1.79–2.16 Å, 3 Cs at 3.32–3.74 Å
O ×4; neighbours 1 W at 1.86 Å, 1 Hf at 2.06 Å, 3 Cs at 3.21–4.03 Å
O ×4; neighbours 1 W at 1.85 Å, 1 Hf at 2.07 Å, 3 Cs at 3.44–3.93 Å
O ×4; neighbours 2 W at 1.79–2.14 Å, 3 Cs at 3.20–3.73 Å
O ×4; neighbours 1 W at 1.87 Å, 1 Hf at 2.06 Å, 3 Cs at 3.08–3.81 Å
O ×4; neighbours 2 W at 1.79–2.14 Å, 3 Cs at 3.37–3.82 Å
Volume 283.8 Å³ per formula unit, formation energy -1079 kcal/mol

---

### InSiTe3
Space group P-31m (No. 162), 10 atoms in the conventional cell
Cell: a = 7.019 Å, c = 7.086 Å
In ×2; neighbours 6 Te at 2.98 Å
Si ×2; neighbours 1 Si at 2.30 Å, 3 Te at 2.50 Å
Te ×6; neighbours 1 Si at 2.50 Å, 2 In at 2.98 Å
Volume 151.2 Å³ per formula unit, formation energy -32 kcal/mol

---

### Mg14CeBO16
Space group Cm (No. 8), 64 atoms in the conventional cell
Cell: a = 12.377 Å, b = 12.374 Å, c = 4.215 Å, β = 90.11 °
Ce ×2; neighbours 6 O at 2.16–2.35 Å
Mg ×4; neighbours 6 O at 2.00–2.11 Å
Mg ×4; neighbours 5 O at 1.95–2.23 Å
Mg ×4; neighbours 6 O at 1.99–2.32 Å
Mg ×4; neighbours 6 O at 2.11–2.29 Å
Mg ×4; neighbours 6 O at 2.08–2.29 Å
Mg ×2; neighbours 6 O at 2.06–2.37 Å
Mg ×4; neighbours 6 O at 2.08–2.33 Å
Mg ×2; neighbours 6 O at 2.08–2.31 Å
B ×2; neighbours 1 O at 1.33 Å
O ×4; neighbours 5 Mg at 2.07–2.37 Å, 1 Ce at 2.29 Å
O ×4; neighbours 5 Mg at 2.00–2.12 Å
O ×4; neighbours 5 Mg at 2.04–2.33 Å, 1 Ce at 2.35 Å
O ×4; neighbours 5 Mg at 2.00–2.12 Å
O ×2; neighbours 6 Mg at 2.12–2.25 Å
O ×4; neighbours 6 Mg at 2.11–2.32 Å
O ×2; neighbours 6 Mg at 2.08–2.21 Å
O ×2; neighbours 2 Mg at 2.07 Å, 2 Ce at 2.16 Å
O ×4; neighbours 6 Mg at 1.95–2.26 Å
O ×2; neighbours 1 B at 1.33 Å, 4 Mg at 2.29 Å
Volume 322.8 Å³ per formula unit, formation energy -2098 kcal/mol

---

### K3AuGe4
Space group Pmmn (No. 59), 16 atoms in the conventional cell
Cell: a = 6.588 Å, b = 11.871 Å, c = 6.050 Å
K ×2; neighbours 2 Au at 3.37 Å, 8 Ge at 3.49–3.87 Å, 8 K at 3.72–4.80 Å
K ×4; neighbours 1 Au at 3.24 Å, 8 Ge at 3.47–3.71 Å, 6 K at 3.72–4.80 Å
Ge ×4; neighbours 3 Ge at 2.55–2.74 Å, 1 Au at 2.61 Å, 6 K at 3.47–3.68 Å
Ge ×4; neighbours 3 Ge at 2.55–2.76 Å, 1 Au at 2.59 Å, 6 K at 3.47–3.87 Å
Au ×2; neighbours 4 Ge at 2.59–2.61 Å, 4 K at 3.24–3.37 Å
Volume 236.6 Å³ per formula unit, formation energy -41 kcal/mol